## Relaxed crystal structures (computed, machine-learned potential, ±1.2 kcal/mol per atom)

Er2Ni17
Space group P6_3/mmc (No. 194), 38 atoms in the conventional cell
Cell: a = 8.221 Å, c = 7.973 Å
Er ×2 at 0.3333 0.6667 0.7500; neighbours 20 Ni at 2.81–3.10 Å
Er ×2 at 0.0000 0.0000 0.2500; neighbours 18 Ni at 2.89–3.20 Å, 2 Er at 3.99 Å
Ni ×12 at 0.8345 0.6690 0.0219; neighbours 9 Ni at 2.38–2.59 Å, 3 Er at 2.98–3.20 Å
Ni ×4 at 0.6667 0.3333 0.6020; neighbours 13 Ni at 2.36–2.69 Å, 1 Er at 2.81 Å
Ni ×6 at 0.0000 0.5000 0.5000; neighbours 10 Ni at 2.37–2.51 Å, 2 Er at 3.10 Å
Ni ×12 at 0.9575 0.6297 0.7500; neighbours 10 Ni at 2.35–2.69 Å, 2 Er at 2.89–2.95 Å
Volume 233.3 Å³ per formula unit, formation energy -82 kcal/mol
Same arrangement of atoms: La2Cd17, Tb2Zn17, Lu2Zn17, Pu2Ni17

NbBO4
Space group I4_1/amd (No. 141), 24 atoms in the conventional cell, origin choice 2
Cell: a = 6.202 Å, c = 5.455 Å
Nb ×4 at 0.0000 0.2500 0.8750; neighbours 8 O at 2.04–2.09 Å
B ×4 at 0.5000 0.7500 0.8750; neighbours 4 O at 1.46 Å
O ×16 at 0.5000 0.5717 0.6992; neighbours 1 B at 1.46 Å, 2 Nb at 2.04–2.09 Å
Volume 52.5 Å³ per formula unit, formation energy -391 kcal/mol
Same arrangement of atoms: USiO4, TmCrO4, TmPO4, ErPO4

Nb2TcFe
Space group Fm-3m (No. 225), 16 atoms in the conventional cell
Cell: a = 6.246 Å
Nb ×8 at 0.7500 0.2500 0.7500; neighbours 4 Fe at 2.70 Å, 4 Tc at 2.70 Å, 6 Nb at 3.12 Å
Fe ×4 at 0.0000 0.0000 0.0000; neighbours 8 Nb at 2.70 Å, 6 Tc at 3.12 Å
Tc ×4 at 0.5000 0.0000 0.0000; neighbours 8 Nb at 2.70 Å, 6 Fe at 3.12 Å
Volume 60.9 Å³ per formula unit, formation energy -17 kcal/mol
Same arrangement of atoms: MgAg2Ga, CrMn2Al, LiPd2Si, TaRu2Zn

In3SnI5
Space group C2/c (No. 15), 72 atoms in the conventional cell
Cell: a = 12.429 Å, b = 12.462 Å, c = 17.361 Å, β = 101.18 °
In ×4 at 0.0000 0.9672 0.2500; neighbours 8 I at 3.32–3.69 Å
In ×8 at 0.1377 0.6058 0.2506; neighbours 8 I at 3.38–3.85 Å
In ×4 at 0.0000 0.2444 0.2500; neighbours 8 I at 3.37–3.84 Å
In ×8 at 0.8212 0.3766 0.4705; neighbours 8 I at 3.39–3.84 Å
Sn ×8 at 0.3009 0.3572 0.4170; neighbours 6 I at 3.04–3.34 Å
I ×8 at 0.0299 0.7768 0.3859; neighbours 1 Sn at 3.16 Å, 5 In at 3.32–3.84 Å
I ×8 at 0.2444 0.3529 0.2389; neighbours 1 Sn at 3.04 Å, 5 In at 3.37–3.58 Å
I ×8 at 0.3610 0.5921 0.3966; neighbours 1 Sn at 3.06 Å, 5 In at 3.38–3.84 Å
I ×8 at 0.7057 0.6119 0.3927; neighbours 2 Sn at 3.28–3.34 Å, 4 In at 3.43–3.67 Å
I ×8 at 0.0541 0.4309 0.4000; neighbours 1 Sn at 3.16 Å, 5 In at 3.42–3.85 Å
Volume 329.7 Å³ per formula unit, formation energy -107 kcal/mol

Ni3Ag
Space group I4/mmm (No. 139), 8 atoms in the conventional cell
Cell: a = 3.658 Å, c = 7.300 Å
Ni ×4 at 0.0000 0.5000 0.2500; neighbours 8 Ni at 2.58 Å, 4 Ag at 2.58 Å
Ni ×2 at 0.0000 0.0000 0.5000; neighbours 8 Ni at 2.58 Å, 4 Ag at 2.59 Å
Ag ×2 at 0.0000 0.0000 0.0000; neighbours 12 Ni at 2.58 Å
Volume 48.8 Å³ per formula unit, formation energy 19 kcal/mol
Same arrangement of atoms: CaHo3, Eu3Th, CaTb3, RbBa3

Mg14CrSnO16
Space group Pm (No. 6), 32 atoms in the conventional cell
Cell: a = 4.326 Å, b = 8.446 Å, c = 8.586 Å, β = 90.64 °
Mg ×1 at 0.9971 0.0000 0.5042; neighbours 6 O at 1.96–2.18 Å
Mg ×1 at 0.9983 0.5000 0.9996; neighbours 6 O at 1.97–2.18 Å
Mg ×1 at 0.4957 0.0000 0.2623; neighbours 6 O at 2.07–2.46 Å
Mg ×1 at 0.5097 0.0000 0.7421; neighbours 6 O at 2.06–2.18 Å
Mg ×1 at 0.4932 0.5000 0.2471; neighbours 6 O at 2.12–2.17 Å
Mg ×1 at 0.4966 0.5000 0.7513; neighbours 6 O at 2.10–2.17 Å
Mg ×2 at 0.5056 0.2565 0.9976; neighbours 6 O at 2.06–2.23 Å
Mg ×2 at 0.4948 0.2520 0.5009; neighbours 6 O at 2.09–2.16 Å
Mg ×2 at 0.9929 0.2543 0.2537; neighbours 6 O at 2.08–2.20 Å
Mg ×2 at 0.9980 0.2553 0.7479; neighbours 6 O at 2.07–2.17 Å
Cr ×1 at 0.9949 0.5000 0.5003; neighbours 6 O at 2.08–2.22 Å
Sn ×1 at 0.0448 0.0000 0.0069; neighbours 6 O at 1.97–2.38 Å
O ×2 at 0.9899 0.2667 0.9979; neighbours 5 Mg at 1.97–2.23 Å, 1 Sn at 2.27 Å
O ×2 at 0.9948 0.2543 0.5010; neighbours 1 Cr at 2.08 Å, 5 Mg at 2.12–2.16 Å
O ×2 at 0.4916 0.2487 0.2497; neighbours 6 Mg at 2.10–2.17 Å
O ×2 at 0.4968 0.2518 0.7480; neighbours 6 Mg at 2.10–2.17 Å
O ×1 at 0.5916 0.0000 0.9809; neighbours 2 Sn at 1.97–2.38 Å, 4 Mg at 2.08–2.46 Å
O ×1 at 0.4927 0.0000 0.5028; neighbours 6 Mg at 2.06–2.18 Å
O ×1 at 0.4939 0.5000 0.9999; neighbours 6 Mg at 2.06–2.18 Å
O ×1 at 0.4950 0.5000 0.4983; neighbours 4 Mg at 2.09–2.17 Å, 2 Cr at 2.16 Å
O ×1 at 0.9727 0.0000 0.2766; neighbours 5 Mg at 1.96–2.27 Å, 1 Sn at 2.34 Å
O ×1 at 0.0061 0.0000 0.7354; neighbours 5 Mg at 1.98–2.18 Å, 1 Sn at 2.34 Å
O ×1 at 0.9936 0.5000 0.2414; neighbours 5 Mg at 2.08–2.17 Å, 1 Cr at 2.22 Å
O ×1 at 0.9963 0.5000 0.7577; neighbours 5 Mg at 2.07–2.17 Å, 1 Cr at 2.21 Å
Volume 313.7 Å³ per formula unit, formation energy -2064 kcal/mol

* * *

### Cs2NaDyCl6
Space group Fm-3m (No. 225), 40 atoms in the conventional cell
Cell: a = 10.631 Å
Cs ×8 at 0.7500 0.2500 0.7500
Na ×4 at 0.0000 0.0000 0.0000
Dy ×4 at 0.5000 0.0000 0.0000
Cl ×24 at 0.7459 0.0000 0.0000
Volume 300.4 Å³ per formula unit, formation energy -576 kcal/mol
Same arrangement of atoms: Ca2AlNbO6, K2HgBiCl6, Rb2NaTbCl6, Rb2ScAuCl6

### YVFe11
Space group Imm2 (No. 44), 26 atoms in the conventional cell
Cell: a = 4.736 Å, b = 8.428 Å, c = 8.486 Å
Y ×2 at 0.0000 0.0000 0.0044
V ×2 at 0.0000 0.0000 0.6326
Fe ×8 at 0.7504 0.7498 0.2507
Fe ×2 at 0.5000 0.0000 0.2299
Fe ×2 at 0.5000 0.0000 0.7718
Fe ×4 at 0.0000 0.7187 0.4994
Fe ×2 at 0.0000 0.0000 0.3614
Fe ×4 at 0.5000 0.1428 0.4990
Volume 169.4 Å³ per formula unit, formation energy -4 kcal/mol

### Zr5Sn3N
Space group P6_3/mcm (No. 193), 18 atoms in the conventional cell
Cell: a = 8.359 Å, c = 5.750 Å
Zr ×4 at 0.3333 0.6667 0.5000
Zr ×6 at 0.7778 0.0000 0.2500
Sn ×6 at 0.4057 0.0000 0.2500
N ×2 at 0.0000 0.0000 0.5000
Volume 174.0 Å³ per formula unit, formation energy -206 kcal/mol
Same arrangement of atoms: Zr5CSb3

### Li7CoFe3P6O24
Space group R3 (No. 146), 123 atoms in the conventional cell
Cell: a = 8.299 Å, c = 22.470 Å
Li ×9 at 0.0297 0.3775 0.7185
Li ×9 at 0.7064 0.0439 0.8828
Li ×3 at 0.6667 0.3333 0.8007
Fe ×3 at 0.6667 0.3333 0.6820
Fe ×3 at 0.3333 0.6667 0.8211
Fe ×3 at 0.6667 0.3333 0.9802
Co ×3 at 0.0000 0.0000 0.8476
P ×9 at 0.7048 0.0023 0.7533
P ×9 at 0.3386 0.9609 0.9167
O ×9 at 0.7986 0.9900 0.6965
O ×9 at 0.5530 0.8009 0.7669
O ×9 at 0.6113 0.1227 0.7440
O ×9 at 0.4348 0.8962 0.8716
O ×9 at 0.1418 0.9058 0.9001
O ×9 at 0.8416 0.0937 0.8042
O ×9 at 0.4597 0.1739 0.9216
O ×9 at 0.1223 0.4592 0.9783
Volume 446.7 Å³ per formula unit, formation energy -2274 kcal/mol

### Ca2FeNbO6
Space group P2_1/c (No. 14), 20 atoms in the conventional cell
Cell: a = 5.407 Å, b = 5.540 Å, c = 9.399 Å, β = 124.95 °
Ca ×4 at 0.2379 0.5482 0.2487
Nb ×2 at 0.5000 0.0000 0.5000
Fe ×2 at 0.0000 0.0000 0.0000
O ×4 at 0.3384 0.9745 0.2516
O ×4 at 0.8379 0.2968 0.0442
O ×4 at 0.7481 0.7917 0.0465
Volume 115.4 Å³ per formula unit, formation energy -669 kcal/mol

### Cr3Ni
Space group I4/mmm (No. 139), 8 atoms in the conventional cell
Cell: a = 3.632 Å, c = 7.116 Å
Cr ×2 at 0.0000 0.0000 0.5000
Cr ×4 at 0.0000 0.5000 0.2500
Ni ×2 at 0.0000 0.0000 0.0000
Volume 46.9 Å³ per formula unit, formation energy 19 kcal/mol
Same arrangement of atoms: K3Ba, Yb3Ti, KLa3, Sm3Dy